## Crystal structures (computed, from a machine-learned potential, ±0.05 eV/atom)

ReH3O5
Space group P-1 (No. 2), 18 atoms in the conventional cell
Cell: a = 5.942 Å, b = 5.970 Å, c = 7.005 Å, α = 114.37 °, β = 112.28 °, γ = 90.10 °
Re ×2 at 0.3603 0.1224 0.2399; neighbours 4 O at 1.71–1.74 Å
H ×2 at 0.8144 0.7082 0.3607; neighbours 1 O at 1.00 Å
H ×2 at 0.8573 0.6895 0.1350; neighbours 1 O at 1.00 Å
H ×2 at 0.2377 0.5634 0.8652; neighbours 1 O at 1.00 Å
O ×2 at 0.8671 0.6067 0.2358; neighbours 3 H at 1.00 Å
O ×2 at 0.4057 0.8274 0.0814; neighbours 1 Re at 1.74 Å
O ×2 at 0.1561 0.2276 0.0554; neighbours 1 Re at 1.74 Å
O ×2 at 0.7562 0.8908 0.5714; neighbours 1 Re at 1.74 Å
O ×2 at 0.3606 0.6768 0.6076; neighbours 1 Re at 1.71 Å
Volume 102.9 Å³ per formula unit, formation energy -1.307 eV/atom

ReH3O5
Space group P1 (No. 1), 18 atoms in the conventional cell
Cell: a = 5.905 Å, b = 6.045 Å, c = 6.997 Å, α = 65.22 °, β = 66.50 °, γ = 88.65 °
Re ×1 at 0.8896 0.1496 0.2326; neighbours 4 O at 1.70–1.74 Å
Re ×1 at 0.1441 0.8907 0.7401; neighbours 4 O at 1.71–1.74 Å
H ×1 at 0.3623 0.4418 0.3682; neighbours 1 O at 1.00 Å
H ×1 at 0.3209 0.6438 0.1413; neighbours 1 O at 1.00 Å
H ×1 at 0.2745 0.6969 0.3667; neighbours 1 O at 1.00 Å
H ×1 at 0.6986 0.3711 0.8499; neighbours 1 O at 1.00 Å
H ×1 at 0.7188 0.3154 0.6320; neighbours 1 O at 1.00 Å
H ×1 at 0.4476 0.2630 0.8575; neighbours 1 O at 1.00 Å
O ×1 at 0.3762 0.6203 0.2652; neighbours 3 H at 1.00 Å
O ×1 at 0.6150 0.3715 0.7501; neighbours 3 H at 1.00 Å
O ×1 at 0.9097 0.2646 0.4164; neighbours 1 Re at 1.74 Å
O ×1 at 0.6902 0.8731 0.3938; neighbours 1 Re at 1.70 Å
O ×1 at 0.2575 0.6856 0.9283; neighbours 1 Re at 1.74 Å
O ×1 at 0.8575 0.9384 0.8974; neighbours 1 Re at 1.71 Å
O ×1 at 0.1107 0.7698 0.5656; neighbours 1 Re at 1.74 Å
O ×1 at 0.3468 0.1739 0.5678; neighbours 1 Re at 1.74 Å
O ×1 at 0.7761 0.3585 0.0463; neighbours 1 Re at 1.74 Å
O ×1 at 0.1844 0.1058 0.0714; neighbours 1 Re at 1.74 Å
Volume 102.4 Å³ per formula unit, formation energy -1.305 eV/atom

ReH3O5
Space group P1 (No. 1), 18 atoms in the conventional cell
Cell: a = 5.462 Å, b = 5.615 Å, c = 7.498 Å, α = 108.74 °, β = 108.77 °, γ = 92.96 °
Re ×1 at 0.1477 0.3903 0.2697; neighbours 4 O at 1.72–1.75 Å
Re ×1 at 0.8987 0.5955 0.7508; neighbours 4 O at 1.72–1.74 Å
H ×1 at 0.4957 0.0136 0.1849; neighbours 1 O at 1.01 Å
H ×1 at 0.5438 0.7983 0.2863; neighbours 1 O at 1.00 Å
H ×1 at 0.6691 0.8031 0.1133; neighbours 1 O at 0.99 Å
H ×1 at 0.4669 0.1580 0.6668; neighbours 1 O at 0.99 Å
H ×1 at 0.2290 0.9784 0.6785; neighbours 1 O at 1.00 Å
H ×1 at 0.3220 0.2739 0.8225; neighbours 1 O at 1.00 Å
O ×1 at 0.6271 0.9059 0.2305; neighbours 3 H at 0.99–1.01 Å
O ×1 at 0.3859 0.1175 0.7566; neighbours 3 H at 0.99 Å
O ×1 at 0.3616 0.6825 0.3782; neighbours 1 Re at 1.75 Å
O ×1 at 0.1178 0.2938 0.4579; neighbours 1 Re at 1.72 Å
O ×1 at 0.1863 0.5234 0.8924; neighbours 1 Re at 1.74 Å
O ×1 at 0.7585 0.7741 0.9121; neighbours 1 Re at 1.72 Å
O ×1 at 0.6753 0.3189 0.5945; neighbours 1 Re at 1.73 Å
O ×1 at 0.9658 0.7749 0.6164; neighbours 1 Re at 1.74 Å
O ×1 at 0.8421 0.4223 0.1286; neighbours 1 Re at 1.72 Å
O ×1 at 0.2699 0.1603 0.1181; neighbours 1 Re at 1.74 Å
Volume 101.5 Å³ per formula unit, formation energy -1.295 eV/atom